# Li2VF5 polymorphs (computed, machine-learned potential, ±5 kJ/mol)

1) P2_1/m, 83.4 Å³ per formula unit, relative energy 34.6 kJ/mol
   Li: 5 to 6 F at 1.82–2.20 Å
   V: 7 F at 1.85–2.11 Å
   F: 1 to 3 Li at 1.82–2.20 Å, 1 to 2 V at 1.85–2.11 Å

2) P2_12_12_1, 83.8 Å³ per formula unit, relative energy 25.2 kJ/mol
   Li: 4 to 6 F at 1.83–2.24 Å
   V: 6 F at 1.86–2.01 Å
   F: 1 to 2 V at 1.86–2.01 Å, 1 to 3 Li at 1.83–2.24 Å

3) P2_1/c, 89.3 Å³ per formula unit, relative energy 34.3 kJ/mol
   Li: 4 to 5 F at 1.81–2.15 Å
   V: 6 F at 1.83–2.02 Å
   F: 1 to 3 Li at 1.81–2.15 Å, 1 to 2 V at 1.83–2.02 Å

4) P2_1/c, 87.7 Å³ per formula unit, relative energy 25.3 kJ/mol
   Li: 4 F at 1.84–1.97 Å
   V: 6 F at 1.86–2.04 Å
   F: 1 to 2 Li at 1.84–1.97 Å, 1 to 2 V at 1.86–2.04 Å

5) C2/c, 82.3 Å³ per formula unit, relative energy 0.0 kJ/mol
   Li: 6 F at 1.85–2.29 Å
   V: 6 F at 1.90–2.00 Å
   F: 1 to 2 V at 1.90–2.00 Å, 2 to 3 Li at 1.85–2.29 Å

6) Pc, 94.1 Å³ per formula unit, relative energy 46.0 kJ/mol
   Li: 4 to 5 F at 1.80–2.01 Å
   V: 6 F at 1.88–2.02 Å
   F: 0 to 2 Li at 1.80–2.01 Å, 1 to 2 V at 1.88–2.02 Å

# Li2VF7 polymorphs (±1.5 kcal/mol)

A) Imm2, 136.3 Å³ per formula unit, relative energy 16.3 kcal/mol
   Li: 4 F at 1.70–1.98 Å
   V: 6 F at 1.70–1.91 Å
   F: 0 to 1 V at 1.70–1.91 Å, 0 to 2 Li at 1.70–1.98 Å

B) P-1, 123.0 Å³ per formula unit, relative energy 0.0 kcal/mol
   Li: 4 F at 1.77–2.06 Å
   V: 6 F at 1.70–1.91 Å
   F: 0 to 1 V at 1.70–1.91 Å, 0 to 3 Li at 1.77–2.06 Å

# Li2VO3F polymorphs (±1.1 kcal/mol)

1) P1, 66.4 Å³ per formula unit, relative energy 0.0 kcal/mol
   Li: 4 O at 1.94–2.30 Å, 1 to 2 F at 1.91–2.06 Å
   V: 5 O at 1.64–2.30 Å, 1 F at 2.07–2.10 Å
   O: 1 to 2 V at 1.64–2.30 Å, 1 to 4 Li at 1.94–2.30 Å
   F: 3 to 4 Li at 1.91–2.06 Å, 1 V at 2.07–2.10 Å

2) P1, 66.6 Å³ per formula unit, relative energy 4.0 kcal/mol
   Li: 0 to 2 F at 1.84–2.18 Å, 4 to 6 O at 2.00–2.39 Å
   V: 5 O at 1.65–2.18 Å, 1 F at 1.89–2.00 Å
   O: 1 to 3 V at 1.65–2.18 Å, 1 to 5 Li at 2.00–2.39 Å
   F: 2 to 3 Li at 1.84–2.18 Å, 1 V at 1.89–2.00 Å

3) P1, 67.3 Å³ per formula unit, relative energy 0.9 kcal/mol
   Li: 1 to 2 F at 1.85–2.24 Å, 3 to 5 O at 1.95–2.39 Å
   V: 5 O at 1.66–2.38 Å, 1 F at 2.01–2.18 Å
   O: 1 to 3 V at 1.66–2.38 Å, 2 to 4 Li at 1.95–2.39 Å
   F: 3 to 4 Li at 1.85–2.24 Å, 1 V at 2.01–2.18 Å

4) P1, 67.1 Å³ per formula unit, relative energy 6.9 kcal/mol
   Li: 3 to 6 O at 1.92–2.40 Å, 0 to 3 F at 1.90–2.17 Å
   V: 4 to 6 O at 1.63–2.31 Å, 0 to 2 F at 1.84–2.40 Å
   O: 1 to 3 V at 1.63–2.31 Å, 2 to 5 Li at 1.92–2.40 Å
   F: 1 to 3 V at 1.84–2.40 Å, 1 to 3 Li at 1.90–2.17 Å